# Polymorphs of Tl2MgSb2O6 (calculated, from a machine-learned potential, ±1.7 kcal/mol)

A) R-3, 191.7 Å³ per formula unit, relative energy 23.3 kcal/mol; a = 5.382 Å, c = 22.927 Å
   Mg: 6 O at 2.12 Å
   Tl: 3 Tl at 3.11 Å
   Sb: 6 O at 2.02 Å
   O: 2 Sb at 2.02 Å, 1 Mg at 2.12 Å

B) P1, 181.1 Å³ per formula unit, relative energy 36.7 kcal/mol; a = 5.222 Å, b = 5.243 Å, c = 7.576 Å, α = 86.1 °, β = 83.2 °, γ = 61.6 °
   Mg: 3 O at 2.00–2.17 Å
   Tl: 2 O at 2.56–3.07 Å
   Sb: 6 O at 1.95–2.03 Å
   O: 2 Sb at 1.95–2.03 Å, 0 to 1 Tl at 2.56–3.07 Å, 0 to 1 Mg at 2.00–2.17 Å

C) P1, 179.5 Å³ per formula unit, relative energy 0.0 kcal/mol; a = 5.581 Å, b = 5.585 Å, c = 6.769 Å, α = 76.6 °, β = 74.1 °, γ = 63.1 °
   Mg: 5 O at 1.92–2.13 Å
   Tl: 3 O at 2.38–2.79 Å
   Sb: 4 to 6 O at 1.89–2.26 Å
   O: 0 to 1 Mg at 1.92–2.13 Å, 1 to 2 Sb at 1.89–2.26 Å, 0 to 2 Tl at 2.38–2.79 Å

---

# Polymorphs of Tl2MgTi2P2S10 (±7 meV/atom)

A) P1, 393.2 Å³ per formula unit, energy above the lowest 19 meV/atom
   Mg: 4 S at 2.37–2.45 Å
   Ti: 6 S at 2.30–2.76 Å, 1 Ti at 2.81 Å
   Tl: 6 to 7 S at 3.03–3.57 Å
   P: 4 S at 1.97–2.08 Å
   S: 0 to 1 P at 1.97–2.08 Å, 0 to 1 Mg at 2.37–2.45 Å, 0 to 2 Ti at 2.30–2.76 Å, 0 to 3 Tl at 3.03–3.57 Å
B) P1, 392.5 Å³ per formula unit, energy above the lowest 0 meV/atom
   Mg: 4 S at 2.42–2.50 Å
   Ti: 6 S at 2.38–2.64 Å
   Tl: 7 to 8 S at 3.17–3.62 Å
   P: 4 S at 1.98–2.09 Å
   S: 0 to 1 P at 1.98–2.09 Å, 0 to 1 Mg at 2.42–2.50 Å, 0 to 2 Ti at 2.38–2.64 Å, 0 to 4 Tl at 3.17–3.62 Å
C) P-1, 387.2 Å³ per formula unit, energy above the lowest 10 meV/atom
   Mg: 6 S at 2.50–2.77 Å
   Ti: 6 S at 2.30–2.68 Å
   Tl: 7 S at 3.16–3.50 Å
   P: 4 S at 1.97–2.07 Å
   S: 0 to 1 P at 1.97–2.07 Å, 0 to 1 Mg at 2.50–2.77 Å, 0 to 2 Ti at 2.30–2.68 Å, 1 to 3 Tl at 3.16–3.50 Å

---

# Polymorphs of Tl2MgTi2W2O10F2 (±3 kcal/mol)

a) P1, 277.2 Å³ per formula unit, energy above the lowest 10.8 kcal/mol; a = 7.249 Å, b = 7.266 Å, c = 7.281 Å, α = 61.3 °, β = 61.1 °, γ = 60.6 °
   Mg: 4 O at 2.06–2.16 Å
   Ti: 4 O at 1.75–2.13 Å, 2 F at 1.95–2.05 Å
   Tl: 1 to 4 O at 2.59–2.95 Å
   W: 6 O at 1.76–2.12 Å
   O: 1 to 2 W at 1.76–2.12 Å, 0 to 1 Ti at 1.75–2.13 Å, 0 to 1 Mg at 2.06–2.16 Å, 0 to 1 Tl at 2.59–2.95 Å
   F: 2 Ti at 1.95–2.05 Å
b) P1, 273.1 Å³ per formula unit, energy above the lowest 11.5 kcal/mol; a = 7.188 Å, b = 7.247 Å, c = 7.274 Å, α = 60.8 °, β = 61.4 °, γ = 60.3 °
   Mg: 4 O at 2.05–2.15 Å
   Ti: 4 O at 1.75–2.12 Å, 2 F at 1.97–2.00 Å
   Tl: 3 to 5 O at 2.63–3.14 Å
   W: 6 O at 1.76–2.15 Å
   O: 0 to 1 Ti at 1.75–2.12 Å, 1 to 2 W at 1.76–2.15 Å, 0 to 1 Mg at 2.05–2.15 Å, 0 to 2 Tl at 2.63–3.14 Å
   F: 2 Ti at 1.97–2.00 Å
c) P1, 272.1 Å³ per formula unit, energy above the lowest 0.0 kcal/mol; a = 6.750 Å, b = 7.191 Å, c = 7.260 Å, α = 62.7 °, β = 65.4 °, γ = 64.6 °
   Mg: 1 F at 1.90 Å, 3 O at 2.00–2.06 Å
   Ti: 4 O at 1.80–2.13 Å, 1 to 2 F at 2.02–2.06 Å
   Tl: 3 to 5 O at 2.40–3.10 Å, 1 F at 2.81–2.86 Å
   W: 6 O at 1.76–2.19 Å
   O: 0 to 2 Ti at 1.80–2.13 Å, 1 to 2 W at 1.76–2.19 Å, 0 to 2 Tl at 2.40–3.10 Å, 0 to 1 Mg at 2.00–2.06 Å
   F: 1 to 2 Ti at 2.02–2.06 Å, 0 to 2 Tl at 2.81–2.86 Å, 0 to 1 Mg at 1.90 Å

---

# Polymorphs of Tl2Mo9S11

a) R-3c, 437.3 Å³ per formula unit, relative energy 4.1 kcal/mol
   Tl: 7 S at 2.93–3.39 Å
   Mo: 4 to 5 S at 2.40–2.61 Å, 4 to 6 Mo at 2.65–2.76 Å
   S: 3 to 4 Mo at 2.40–2.61 Å, 1 to 2 Tl at 2.93–3.39 Å
b) R-3, 433.2 Å³ per formula unit, relative energy 0.0 kcal/mol
   Tl: 7 S at 2.92–3.49 Å
   Mo: 4 to 5 S at 2.39–2.58 Å, 4 to 6 Mo at 2.65–2.77 Å
   S: 3 to 4 Mo at 2.39–2.58 Å, 1 to 2 Tl at 2.92–3.49 Å